Crystal structures (calculated, from a machine-learned potential, ±0.05 eV/atom)

### Li4Co3Ni3P6O24
Space group P1 (No. 1), 40 atoms in the conventional cell
Cell: a = 8.134 Å, b = 8.206 Å, c = 8.473 Å, α = 118.51 °, β = 92.37 °, γ = 116.94 °
Li ×1; neighbours 5 O at 1.93–2.20 Å
Li ×1; neighbours 5 O at 1.95–2.42 Å
Li ×1; neighbours 5 O at 1.97–2.40 Å
Li ×1; neighbours 3 O at 1.98–2.07 Å
Co ×1; neighbours 6 O at 2.02–2.48 Å
Co ×1; neighbours 6 O at 1.84–2.20 Å
Co ×1; neighbours 6 O at 2.01–2.31 Å
Ni ×1; neighbours 6 O at 1.96–2.17 Å
Ni ×1; neighbours 6 O at 1.84–2.16 Å
Ni ×1; neighbours 5 O at 1.98–2.13 Å
P ×1; neighbours 4 O at 1.52–1.57 Å
P ×1; neighbours 4 O at 1.52–1.54 Å
P ×1; neighbours 4 O at 1.50–1.58 Å
P ×1; neighbours 4 O at 1.49–1.58 Å
P ×1; neighbours 4 O at 1.51–1.57 Å
P ×1; neighbours 4 O at 1.49–1.57 Å
O ×1; neighbours 1 P at 1.52 Å, 1 Ni at 1.98 Å, 1 Li at 2.02 Å
O ×1; neighbours 1 P at 1.52 Å, 1 Li at 1.97 Å, 1 Ni at 1.99 Å
O ×1; neighbours 1 P at 1.53 Å, 1 Li at 1.98 Å, 1 Ni at 2.04 Å
O ×1; neighbours 1 P at 1.57 Å, 1 Ni at 1.85 Å, 1 Co at 2.48 Å
O ×1; neighbours 1 P at 1.53 Å, 1 Co at 1.97 Å, 1 Li at 2.05 Å
O ×1; neighbours 1 P at 1.52 Å, 1 Co at 2.01 Å, 1 Ni at 2.02 Å
O ×1; neighbours 1 P at 1.53 Å, 1 Co at 2.02 Å, 1 Ni at 2.16 Å
O ×1; neighbours 1 P at 1.54 Å, 1 Li at 1.99 Å, 1 Co at 2.10 Å, 1 Ni at 2.17 Å
O ×1; neighbours 1 P at 1.52 Å, 1 Ni at 1.84 Å
O ×1; neighbours 1 P at 1.53 Å, 1 Ni at 2.07 Å, 1 Co at 2.19 Å, 1 Li at 2.20 Å
O ×1; neighbours 1 P at 1.58 Å, 2 Co at 2.02–2.10 Å, 1 Li at 2.06 Å
O ×1; neighbours 1 P at 1.53 Å, 1 Ni at 1.92 Å, 1 Li at 2.15 Å
O ×1; neighbours 1 P at 1.53 Å, 1 Co at 1.84 Å, 1 Li at 2.40 Å
O ×1; neighbours 1 P at 1.58 Å, 1 Ni at 1.95 Å, 1 Co at 2.03 Å, 1 Li at 2.07 Å
O ×1; neighbours 1 P at 1.55 Å, 2 Li at 2.11–2.42 Å, 1 Ni at 2.13 Å, 1 Co at 2.31 Å
O ×1; neighbours 1 P at 1.50 Å, 1 Co at 1.86 Å
O ×1; neighbours 1 P at 1.54 Å, 1 Li at 1.95 Å, 1 Co at 2.07 Å
O ×1; neighbours 1 P at 1.57 Å, 1 Li at 2.07 Å, 2 Co at 2.20–2.24 Å
O ×1; neighbours 1 P at 1.57 Å, 1 Li at 2.03 Å, 1 Ni at 2.04 Å, 1 Co at 2.12 Å
O ×1; neighbours 1 P at 1.52 Å, 1 Li at 1.95 Å, 1 Ni at 2.04 Å
O ×1; neighbours 1 P at 1.57 Å, 2 Co at 2.04–2.22 Å, 1 Li at 2.10 Å
O ×1; neighbours 1 P at 1.49 Å, 1 Ni at 1.96 Å
O ×1; neighbours 1 P at 1.49 Å, 1 Ni at 1.98 Å
O ×1; neighbours 1 P at 1.51 Å, 1 Li at 1.93 Å, 1 Ni at 2.03 Å
Volume 418.3 Å³ per formula unit, formation energy -2.104 eV/atom

### Ho4NiB13
Space group P4/mnc (No. 128), 36 atoms in the conventional cell
Cell: a = 7.268 Å, c = 6.837 Å
Ho ×8; neighbours 15 B at 2.53–2.89 Å, 1 Ni at 2.69 Å, 7 Ho at 3.42–3.80 Å
Ni ×2; neighbours 8 B at 2.16 Å, 4 Ho at 2.69 Å
B ×2; neighbours 4 Ho at 2.64 Å
B ×8; neighbours 3 B at 1.77–1.88 Å, 6 Ho at 2.69–2.89 Å
B ×16; neighbours 3 B at 1.77–1.80 Å, 1 Ni at 2.16 Å, 4 Ho at 2.53–2.69 Å
Volume 180.6 Å³ per formula unit, formation energy -0.543 eV/atom

### Na3Zn2Zr2P3S3O24
Space group P1 (No. 1), 111 atoms in the conventional cell
Cell: a = 8.769 Å, b = 8.774 Å, c = 22.083 Å, α = 90.10 °, β = 90.01 °, γ = 119.93 °
Na: neighbours 6 to 8 O at 2.29–3.04 Å
Zr: neighbours 6 O at 1.98–2.22 Å
Zn: neighbours 5 to 6 O at 1.94–2.33 Å
P: neighbours 4 O at 1.49–1.56 Å
S: neighbours 4 O at 1.44–1.50 Å
O: neighbours 0 to 1 P at 1.49–1.56 Å, 0 to 1 Zn at 1.94–2.33 Å, 0 to 2 Na at 2.29–3.04 Å, 0 to 1 Zr at 1.98–2.22 Å, 0 to 1 S at 1.44–1.50 Å
Volume 490.9 Å³ per formula unit, formation energy -2.404 eV/atom

### SrClF
Space group P4/nmm (No. 129), 6 atoms in the conventional cell
Cell: a = 4.093 Å, c = 6.921 Å
Sr ×2; neighbours 4 F at 2.48 Å, 5 Cl at 3.07–3.09 Å
Cl ×2; neighbours 5 Sr at 3.07–3.09 Å
F ×2; neighbours 4 Sr at 2.48 Å
Volume 58.0 Å³ per formula unit, formation energy -3.635 eV/atom